Relaxed crystal structures (computed, ±5 kJ/mol per atom)

### BaSnSi3O9
Space group P-6c2 (No. 188), 28 atoms in the conventional cell
Cell: a = 6.711 Å, c = 9.840 Å
Ba ×2 at 0.6667 0.3333 0.5000; neighbours 12 O at 2.75–3.48 Å
Si ×6 at 0.0643 0.7807 0.7500; neighbours 4 O at 1.60–1.64 Å
Sn ×2 at 0.3333 0.6667 0.5000; neighbours 6 O at 2.03 Å
O ×12 at 0.5784 0.9235 0.6141; neighbours 1 Si at 1.60 Å, 1 Sn at 2.03 Å, 1 Ba at 2.75 Å
O ×6 at 0.2503 0.1943 0.2500; neighbours 2 Si at 1.63 Å, 2 Ba at 3.48 Å
Volume 191.9 Å³ per formula unit, formation energy −4101 kJ/mol
Same arrangement of atoms: RbTaGe3O9, KTaGe3O9, KZnP3O9, RbBe3ZnF9

---

### Cu2As
Space group P4/nmm (No. 129), 6 atoms in the conventional cell, origin choice 2
Cell: a = 3.764 Å, c = 5.913 Å
Cu ×2 at 0.7500 0.2500 0.0000; neighbours 4 As at 2.53 Å, 8 Cu at 2.61–2.66 Å
Cu ×2 at 0.7500 0.7500 0.3053; neighbours 5 As at 2.42–2.66 Å, 4 Cu at 2.61 Å
As ×2 at 0.7500 0.7500 0.7148; neighbours 9 Cu at 2.42–2.66 Å
Volume 41.9 Å³ per formula unit, formation energy −13 kJ/mol
Same arrangement of atoms: Mn2Sb, Cu2Sb

---

### HoAl2Ge2
Space group P-3m1 (No. 164), 5 atoms in the conventional cell
Cell: a = 4.221 Å, c = 6.566 Å
Ho ×1 at 0.0000 0.0000 0.5000; neighbours 6 Ge at 2.96 Å, 6 Al at 3.37 Å, 6 Ho at 4.22 Å
Al ×2 at 0.3333 0.6667 0.1450; neighbours 4 Ge at 2.52–2.56 Å, 3 Ho at 3.37 Å
Ge ×2 at 0.3333 0.6667 0.7547; neighbours 4 Al at 2.52–2.56 Å, 3 Ho at 2.96 Å
Volume 101.3 Å³ per formula unit, formation energy −230 kJ/mol
Same arrangement of atoms: YAl2Si2, NdAl2Si2, PrAl2Ge2, GdAl2Si2

---

### Sr3Se3Cl2O8
Space group Pnma (No. 62), 64 atoms in the conventional cell
Cell: a = 11.498 Å, b = 5.496 Å, c = 17.263 Å
Sr ×4 at 0.0395 0.7500 0.3002; neighbours 8 O at 2.56–2.89 Å, 2 Cl at 3.09–3.26 Å
Sr ×4 at 0.3709 0.7500 0.4249; neighbours 5 O at 2.52–2.54 Å, 3 Cl at 2.97–3.06 Å
Sr ×4 at 0.1330 0.2500 0.4869; neighbours 8 O at 2.55–2.92 Å, 2 Cl at 3.04–3.80 Å
Se ×4 at 0.6278 0.7500 0.8957; neighbours 3 O at 1.69 Å
Se ×4 at 0.2555 0.7500 0.8063; neighbours 3 O at 1.67–1.82 Å
Se ×4 at 0.5556 0.2500 0.3352; neighbours 3 O at 1.65–1.82 Å
Cl ×4 at 0.1032 0.7500 0.0003; neighbours 4 Sr at 2.97–3.06 Å
Cl ×4 at 0.2559 0.7500 0.1943; neighbours 3 Sr at 3.09–3.80 Å
O ×8 at 0.2169 0.0174 0.3654; neighbours 1 Se at 1.67 Å, 3 Sr at 2.52–2.75 Å
O ×8 at 0.5302 0.5106 0.6755; neighbours 1 Se at 1.65 Å, 2 Sr at 2.52–2.71 Å
O ×8 at 0.0344 0.5158 0.5883; neighbours 1 Se at 1.70 Å, 3 Sr at 2.55–2.65 Å
O ×4 at 0.7978 0.2500 0.4800; neighbours 1 Se at 1.69 Å, 3 Sr at 2.54–2.92 Å
O ×4 at 0.0978 0.2500 0.2661; neighbours 2 Se at 1.82 Å, 2 Sr at 2.89 Å
Volume 272.7 Å³ per formula unit, formation energy −3231 kJ/mol

---

### Co3O5F
Space group Pmn2_1 (No. 31), 18 atoms in the conventional cell
Cell: a = 2.831 Å, b = 4.410 Å, c = 12.555 Å
Co ×2 at 0.0000 0.7276 0.0008; neighbours 6 O at 1.85 Å
Co ×2 at 0.0000 0.7807 0.3406; neighbours 5 O at 1.80–1.85 Å, 1 F at 2.02 Å
Co ×2 at 0.0000 0.7730 0.6606; neighbours 4 O at 1.83 Å, 2 F at 1.93 Å
O ×2 at 0.5000 0.9229 0.2601; neighbours 3 Co at 1.83–1.85 Å
O ×2 at 0.5000 0.8881 0.9239; neighbours 3 Co at 1.80–1.85 Å
O ×2 at 0.5000 0.9307 0.5874; neighbours 3 Co at 1.83–1.86 Å
O ×2 at 0.0000 0.4339 0.5763; neighbours 3 Co at 1.83 Å
O ×2 at 0.0000 0.3978 0.9102; neighbours 3 Co at 1.84 Å
F ×2 at 0.0000 0.4212 0.2403; neighbours 3 Co at 1.93–2.02 Å
Volume 78.4 Å³ per formula unit, formation energy −1005 kJ/mol

---

### Be12V
Space group I4/mmm (No. 139), 26 atoms in the conventional cell
Cell: a = 7.207 Å, c = 4.150 Å
Be ×8 at 0.7119 0.5000 0.0000; neighbours 10 Be at 2.10–2.34 Å, 2 V at 2.58 Å
Be ×8 at 0.0000 0.3492 0.0000; neighbours 9 Be at 2.17–2.34 Å, 1 V at 2.52 Å
Be ×8 at 0.7500 0.2500 0.2500; neighbours 10 Be at 2.08–2.20 Å, 2 V at 2.75 Å
V ×2 at 0.0000 0.0000 0.0000; neighbours 20 Be at 2.52–2.75 Å
Volume 107.8 Å³ per formula unit, formation energy −120 kJ/mol
Same arrangement of atoms: SmZn12, YZn12, Mg12Ce, HoZn12

---

### CaNiAsO5
Space group P2_12_12_1 (No. 19), 32 atoms in the conventional cell
Cell: a = 5.736 Å, b = 7.392 Å, c = 8.738 Å
Ca ×4 at 0.4746 0.3331 0.1626; neighbours 8 O at 2.30–2.91 Å
Ni ×4 at 0.7529 0.2543 0.4967; neighbours 6 O at 1.83–2.03 Å
As ×4 at 0.9853 0.5936 0.2946; neighbours 4 O at 1.67–1.70 Å
O ×4 at 0.0088 0.4096 0.4107; neighbours 1 As at 1.70 Å, 2 Ni at 2.01 Å, 1 Ca at 2.91 Å
O ×4 at 0.9263 0.7639 0.4142; neighbours 1 As at 1.67 Å, 2 Ca at 2.36–2.45 Å
O ×4 at 0.2448 0.6178 0.2049; neighbours 1 As at 1.69 Å, 1 Ni at 2.03 Å, 2 Ca at 2.51–2.54 Å
O ×4 at 0.7468 0.5825 0.1813; neighbours 1 As at 1.69 Å, 1 Ni at 2.01 Å, 2 Ca at 2.42–2.63 Å
O ×4 at 0.4979 0.3756 0.4230; neighbours 2 Ni at 1.83 Å, 1 Ca at 2.30 Å
Volume 92.6 Å³ per formula unit, formation energy −1488 kJ/mol

---

### In3Mo15Se19
Space group P2_1/m (No. 11), 74 atoms in the conventional cell
Cell: a = 9.734 Å, b = 19.397 Å, c = 9.742 Å, β = 119.93 °
In ×4 at 0.3457 0.3741 0.6817; neighbours 7 Se at 3.03–3.57 Å
In ×2 at 0.0390 0.2500 0.2143; neighbours 6 Se at 2.69–2.98 Å
Mo ×4 at 0.5051 0.3668 0.3194; neighbours 5 Se at 2.52–2.68 Å, 4 Mo at 2.63–2.78 Å
Mo ×4 at 0.8153 0.3658 0.4997; neighbours 5 Se at 2.53–2.68 Å, 4 Mo at 2.63–2.76 Å
Mo ×4 at 0.6824 0.3663 0.1864; neighbours 5 Se at 2.52–2.70 Å, 4 Mo at 2.63–2.74 Å
Mo ×4 at 0.1709 0.4425 0.0183; neighbours 5 Se at 2.51–2.65 Å, 4 Mo at 2.66–2.74 Å
Mo ×4 at 0.8477 0.4426 0.8326; neighbours 5 Se at 2.53–2.64 Å, 4 Mo at 2.64–2.74 Å
Mo ×4 at 0.9842 0.4436 0.1446; neighbours 5 Se at 2.56–2.67 Å, 4 Mo at 2.64–2.70 Å
Mo ×2 at 0.5153 0.2500 0.1711; neighbours 4 Se at 2.55–2.58 Å, 6 Mo at 2.71–2.74 Å
Mo ×2 at 0.6611 0.2500 0.4922; neighbours 4 Se at 2.55–2.58 Å, 6 Mo at 2.68–2.78 Å
Mo ×2 at 0.8361 0.2500 0.3458; neighbours 4 Se at 2.58–2.64 Å, 6 Mo at 2.71–2.76 Å
Se ×2 at 0.3561 0.2500 0.3172; neighbours 4 Mo at 2.58–2.68 Å, 1 In at 2.73 Å
Se ×2 at 0.9652 0.2500 0.6498; neighbours 4 Mo at 2.57–2.68 Å
Se ×2 at 0.6860 0.2500 0.0365; neighbours 4 Mo at 2.58–2.70 Å, 1 In at 2.98 Å
Se ×4 at 0.0045 0.3384 0.9870; neighbours 3 Mo at 2.51–2.62 Å, 1 In at 2.69 Å
Se ×4 at 0.3800 0.3579 0.0101; neighbours 4 Mo at 2.55–2.65 Å, 1 In at 3.06 Å
Se ×4 at 0.6310 0.3585 0.6231; neighbours 4 Mo at 2.55–2.64 Å, 1 In at 3.12 Å
Se ×4 at 0.9920 0.3652 0.3732; neighbours 4 Mo at 2.57–2.67 Å, 2 In at 2.88–3.25 Å
Se ×4 at 0.2891 0.4495 0.3234; neighbours 4 Mo at 2.54–2.66 Å, 1 In at 3.57 Å
Se ×4 at 0.0380 0.4485 0.7158; neighbours 4 Mo at 2.56–2.67 Å, 1 In at 3.49 Å
Se ×4 at 0.6739 0.4492 0.9626; neighbours 4 Mo at 2.54–2.68 Å, 1 In at 3.33 Å
Se ×4 at 0.3305 0.9701 0.6641; neighbours 3 Mo at 2.52 Å, 1 In at 3.03 Å
Volume 797.1 Å³ per formula unit, formation energy −2001 kJ/mol